# Lowest-energy products of mixtures of solids, 0 K (computed, from a machine-learned potential)

2 In2Te3 + 3 Zr ⟶ 4 In + 3 ZrTe2
Formation energies (kJ/mol): In2Te3 −189.8; Zr 0.0; In 0.0; ZrTe2 −297.1.
ΔE = 4×(0.0) + 3×(−297.1) − 2×(−189.8) − 3×(0.0) ≈ −512 ± 50 kJ/mol

SiBr4 + SnBr4: no products of lower energy found

MoCl4 + HfCl4: no products of lower energy found

5 Rh2Se3 + 9 Np ⟶ 10 Rh + 3 Np3Se5
Formation energies (kJ/mol): Rh2Se3 −244.1; Np 0.0; Rh 0.0; Np3Se5 −1347.7.
ΔE = 10×(0.0) + 3×(−1347.7) − 5×(−244.1) − 9×(0.0) ≈ −2823 ± 130 kJ/mol

12 TcBr4 + 16 Ir ⟶ 7 IrBr3 + 9 TcBr3 + 3 TcIr3
Formation energies (kJ/mol): TcBr4 −208.96; Ir 0.00; IrBr3 −143.11; TcBr3 −166.85; TcIr3 −66.25.
ΔE = 7×(−143.11) + 9×(−166.85) + 3×(−66.25) − 12×(−208.96) − 16×(0.00) ≈ −195 ± 80 kJ/mol

DyCl3 + NaCl ⟶ NaDyCl4
Formation energies (kJ/mol): DyCl3 −1012.64; NaCl −412.79; NaDyCl4 −1430.95.
ΔE = 1×(−1430.95) − 1×(−1012.64) − 1×(−412.79) ≈ −6 ± 4 kJ/mol

MnS + 2 Rb ⟶ Mn + Rb2S
Formation energies (kJ/mol): MnS −219; Rb 0; Mn 0; Rb2S −351.
ΔE = 1×(0) + 1×(−351) − 1×(−219) − 2×(0) = −132 ± 13 kJ/mol

MoSe2 + Li2Se: no products of lower energy found

---

Fe2O3 + La2O3 ⟶ 2 LaFeO3   -28 ± 4 kcal/mol
HCl + PaCl5: no products of lower energy found

---

P2S3 + 3 Zn = 2 P + 3 ZnS
Formation energies (kJ/mol): P2S3 -102; Zn 0; P 0; ZnS -202.
ΔE = 2×(0) + 3×(-202) − 1×(-102) − 3×(0) = -504 ± 30 kJ/mol

2 Ag2O + 4 Au = 3 AgAu + AgAuO2
Formation energies (kJ/mol): Ag2O -35; Au 0; AgAu -9; AgAuO2 -62.
ΔE = 3×(-9) + 1×(-62) − 2×(-35) − 4×(0) = -19 ± 19 kJ/mol

8 USe3 + 25 NiSe = 8 Ni3Se4 + NiU8Se17
Formation energies (kJ/mol): USe3 -482.41; NiSe -78.36; Ni3Se4 -270.77; NiU8Se17 -3723.04.
ΔE = 8×(-270.77) + 1×(-3723.04) − 8×(-482.41) − 25×(-78.36) ≈ -71 ± 120 kJ/mol

SmN + Nd: no products of lower energy found

---

H2O + TcO2: no products of lower energy found
Sm2O3 + Bi: no products of lower energy found
Re2O7 + NiO → NiRe2O8   −25 ± 4 kcal/mol
TmN + LaN: no products of lower energy found
OsCl4 + 2 Sr → Os + 2 SrCl2   −343 ± 3 kcal/mol
BeCl2 + RuCl3: no products of lower energy found